Mixtures of solids and their lowest-energy products at 0 K (computed)

TlBr + TaBr5: no products of lower energy found
4 ThO2 + 3 P2O5 ⟶ Th4P6O23   -192 ± 13 kcal/mol
GaCl3 + TaCl5: no products of lower energy found
PrCl3 + Co: no products of lower energy found
SnI4 + 4 Tl ⟶ Sn + 4 TlI   -69 ± 4 kcal/mol
MnF2 + EuF3: no products of lower energy found
ZnI2 + 2 CsI ⟶ Cs2ZnI4   -7 ± 1.2 kcal/mol
2 BaSe + MnSe ⟶ Ba2MnSe3   -5 ± 4 kcal/mol
InF3 + Er ⟶ In + ErF3   -154 ± 2 kcal/mol
CaCl2 + Pt: no products of lower energy found

* * *

AlI3 + LuI3: no products of lower energy found
6 Cr2Se3 + Mo ⟶ 4 Cr3Se4 + MoSe2   −8 ± 30 kcal/mol
Cr2Se3 + Np2Se5: no products of lower energy found
Ga2Se3 + Lu2Se3: no products of lower energy found
CsF + Pb: no products of lower energy found
SiF4 + Pb: no products of lower energy found

* * *

BaI2 + ThI4: no products of lower energy found
RhBr3 + OsBr4: no products of lower energy found
2 WF6 + 3 Hf -> 2 W + 3 HfF4   -23.16 ± 0.3 eV
PmI3 + Be: no products of lower energy found

* * *

27 ZrSe2 + 27 Hf ⟶ Hf23Se25 + 2 Hf2Se + 27 ZrSe   -36.32 ± 1.5 eV
MoS2 + 4 Li ⟶ Mo + 2 Li2S   -6.39 ± 0.2 eV
RuSe2 + Ce2Se3: no products of lower energy found
3 PbO2 + 4 Y ⟶ 3 Pb + 2 Y2O3   -31.44 ± 0.3 eV
BaI2 + SnI2: no products of lower energy found
3 SnSe2 + 4 Sc ⟶ 3 Sn + 2 Sc2Se3   -15.80 ± 0.5 eV
NaCl + Cs ⟶ Na + CsCl   -0.32 ± 0.06 eV
SiF4 + 2 TlF ⟶ Tl2SiF6   -1.34 ± 0.07 eV